## Lowest-energy products of mixtures of solids, 0 K (computed)

Na2S + Ca = 2 Na + CaS   -104 ± 13 kJ/mol
LaF3 + Pt: no products of lower energy found
HgBr2 + BiBr3: no products of lower energy found
Tb2O3 + K: no products of lower energy found